Relaxed crystal structures (calculated, machine-learned potential, ±0.7 kcal/mol per atom)

### BaMgCu3O4
Space group P1 (No. 1), 9 atoms in the conventional cell
Cell: a = 3.719 Å, b = 5.822 Å, c = 6.617 Å, α = 99.44 °, β = 105.91 °, γ = 93.81 °
Ba ×1 at 0.1255 0.3659 0.5178; neighbours 6 O at 2.54–2.84 Å
Mg ×1 at 0.7837 0.9119 0.8167; neighbours 4 O at 1.94–2.06 Å
Cu ×1 at 0.0741 0.5421 0.0132; neighbours 2 O at 1.81–1.88 Å, 1 Cu at 2.39 Å
Cu ×1 at 0.6899 0.7891 0.2115; neighbours 2 O at 1.83–1.87 Å
Cu ×1 at 0.4553 0.2280 0.0371; neighbours 3 O at 1.89–1.93 Å, 1 Cu at 2.39 Å
O ×1 at 0.8704 0.0524 0.1356; neighbours 2 Cu at 1.83–1.93 Å, 1 Mg at 2.06 Å, 1 Ba at 2.75 Å
O ×1 at 0.2691 0.0349 0.7634; neighbours 1 Cu at 1.89 Å, 2 Mg at 2.04 Å, 1 Ba at 2.71 Å
O ×1 at 0.4759 0.5038 0.2451; neighbours 3 Cu at 1.87–1.92 Å, 2 Ba at 2.69–2.84 Å
O ×1 at 0.7561 0.5721 0.7596; neighbours 1 Cu at 1.81 Å, 1 Mg at 1.94 Å, 2 Ba at 2.54–2.59 Å
Volume 135.0 Å³ per formula unit, formation energy -331 kcal/mol

### Ba2MgCu2Pr4O10
Space group P1 (No. 1), 19 atoms in the conventional cell
Cell: a = 6.202 Å, b = 6.729 Å, c = 7.436 Å, α = 86.20 °, β = 71.89 °, γ = 89.33 °
Ba ×1 at 0.9637 0.4816 0.4135; neighbours 8 O at 2.65–3.39 Å
Ba ×1 at 0.0909 0.9947 0.1153; neighbours 8 O at 2.58–3.21 Å
Pr ×1 at 0.4098 0.6365 0.8035; neighbours 6 O at 2.30–2.47 Å
Pr ×1 at 0.4546 0.1565 0.6194; neighbours 6 O at 2.34–2.50 Å
Pr ×1 at 0.5220 0.8054 0.3047; neighbours 7 O at 2.20–3.02 Å
Pr ×1 at 0.5583 0.3238 0.1346; neighbours 8 O at 2.26–3.02 Å
Mg ×1 at 0.8330 0.7921 0.8710; neighbours 5 O at 2.05–2.21 Å
Cu ×1 at 0.9908 0.9920 0.5341; neighbours 3 O at 1.88–2.37 Å
Cu ×1 at 0.0129 0.3848 0.8539; neighbours 2 O at 1.82–1.84 Å
O ×1 at 0.1678 0.8853 0.7636; neighbours 1 Mg at 2.07 Å, 2 Pr at 2.30–2.50 Å, 1 Cu at 2.37 Å, 1 Ba at 2.66 Å
O ×1 at 0.2639 0.1230 0.3845; neighbours 1 Cu at 1.90 Å, 3 Pr at 2.42–2.64 Å, 2 Ba at 2.74–3.01 Å
O ×1 at 0.3347 0.6271 0.1496; neighbours 3 Pr at 2.27–2.47 Å, 2 Ba at 2.66–2.92 Å
O ×1 at 0.2753 0.3046 0.9025; neighbours 1 Cu at 1.84 Å, 3 Pr at 2.34–2.83 Å, 1 Ba at 2.58 Å
O ×1 at 0.7055 0.8649 0.6285; neighbours 1 Cu at 1.88 Å, 1 Mg at 2.21 Å, 3 Pr at 2.39–3.02 Å, 1 Ba at 3.26 Å
O ×1 at 0.7598 0.4913 0.8139; neighbours 1 Cu at 1.82 Å, 1 Mg at 2.18 Å, 2 Pr at 2.39–2.52 Å, 1 Ba at 2.86 Å
O ×1 at 0.8319 0.6591 0.1366; neighbours 1 Mg at 2.11 Å, 2 Pr at 2.20–2.84 Å, 2 Ba at 2.65–2.75 Å
O ×1 at 0.7441 0.1821 0.3276; neighbours 3 Pr at 2.26–2.94 Å, 2 Ba at 2.61–2.66 Å
O ×1 at 0.6212 0.0039 0.0179; neighbours 1 Mg at 2.05 Å, 2 Pr at 2.35 Å, 2 Ba at 3.14–3.21 Å
O ×1 at 0.4600 0.5043 0.5125; neighbours 4 Pr at 2.32–3.02 Å, 2 Ba at 2.98–3.39 Å
Volume 294.3 Å³ per formula unit, formation energy -1245 kcal/mol

### Ba2MgCu4PrO8
Space group Pm (No. 6), 16 atoms in the conventional cell
Cell: a = 3.810 Å, b = 3.897 Å, c = 15.268 Å, β = 96.32 °
Ba ×1 at 0.3862 0.0000 0.7503; neighbours 10 O at 2.72–3.39 Å
Ba ×1 at 0.5991 0.0000 0.2322; neighbours 8 O at 2.76–2.89 Å
Pr ×1 at 0.4922 0.0000 0.9910; neighbours 8 O at 2.43–2.48 Å
Mg ×1 at 0.3539 0.0000 0.5249; neighbours 4 O at 1.99–2.08 Å
Cu ×1 at 0.9410 0.5000 0.8759; neighbours 5 O at 1.92–2.37 Å
Cu ×1 at 0.0424 0.5000 0.1048; neighbours 5 O at 1.92–2.46 Å
Cu ×1 at 0.9102 0.5000 0.5971; neighbours 4 O at 1.91–2.11 Å
Cu ×1 at 0.1832 0.5000 0.3848; neighbours 2 O at 1.79–1.83 Å
O ×1 at 0.8725 0.0000 0.5774; neighbours 2 Cu at 1.97 Å, 2 Mg at 2.05–2.08 Å, 2 Ba at 3.11–3.39 Å
O ×1 at 0.2823 0.5000 0.5048; neighbours 2 Cu at 1.83–2.11 Å, 2 Mg at 1.99 Å
O ×1 at 0.9485 0.0000 0.8915; neighbours 2 Cu at 1.96 Å, 2 Pr at 2.43 Å, 2 Ba at 2.87 Å
O ×1 at 0.0376 0.0000 0.0936; neighbours 2 Cu at 1.96 Å, 2 Pr at 2.46 Å, 2 Ba at 2.84 Å
O ×1 at 0.4485 0.5000 0.8929; neighbours 2 Cu at 1.92 Å, 2 Pr at 2.45 Å, 2 Ba at 2.91 Å
O ×1 at 0.5368 0.5000 0.0919; neighbours 2 Cu at 1.92 Å, 2 Pr at 2.48 Å, 2 Ba at 2.89 Å
O ×1 at 0.8572 0.5000 0.7200; neighbours 2 Cu at 1.91–2.37 Å, 4 Ba at 2.72–2.81 Å
O ×1 at 0.1084 0.5000 0.2669; neighbours 2 Cu at 1.79–2.46 Å, 4 Ba at 2.76–2.79 Å
Volume 225.3 Å³ per formula unit, formation energy -754 kcal/mol

### Ba2MgCu3PrO7
Space group Cm (No. 8), 28 atoms in the conventional cell
Cell: a = 29.511 Å, b = 3.833 Å, c = 3.656 Å, β = 96.58 °
Ba ×2 at 0.9693 0.5000 0.6939; neighbours 8 O at 2.69–3.55 Å
Ba ×2 at 0.3190 0.0000 0.5561; neighbours 6 O at 2.76–2.86 Å
Pr ×2 at 0.1197 0.5000 0.8621; neighbours 10 O at 2.25–3.12 Å
Mg ×2 at 0.2276 0.5000 0.9632; neighbours 5 O at 1.90–2.20 Å
Cu ×2 at 0.0492 0.0000 0.2993; neighbours 4 O at 1.86–1.99 Å
Cu ×2 at 0.1892 0.0000 0.4250; neighbours 5 O at 1.87–2.31 Å
Cu ×2 at 0.8945 0.0000 0.1253; neighbours 2 O at 1.83 Å
O ×2 at 0.8913 0.0000 0.6223; neighbours 2 Cu at 1.83 Å, 4 Ba at 2.86–2.98 Å
O ×2 at 0.0586 0.5000 0.4334; neighbours 2 Cu at 1.99 Å, 2 Pr at 2.25–2.91 Å, 2 Ba at 2.90–3.55 Å
O ×2 at 0.1868 0.5000 0.4309; neighbours 2 Cu at 1.92 Å, 2 Mg at 2.17–2.20 Å, 2 Pr at 2.67–2.70 Å
O ×2 at 0.1127 0.0000 0.2020; neighbours 2 Cu at 1.95–2.31 Å, 4 Pr at 2.31–3.07 Å
O ×2 at 0.2039 0.0000 0.9366; neighbours 2 Cu at 1.87 Å, 2 Mg at 2.04 Å, 2 Pr at 3.12 Å
O ×2 at 0.9859 0.0000 0.2123; neighbours 1 Cu at 1.86 Å, 4 Ba at 2.69–2.70 Å
O ×2 at 0.2924 0.5000 0.0320; neighbours 1 Mg at 1.90 Å, 4 Ba at 2.76 Å
Volume 205.4 Å³ per formula unit, formation energy -692 kcal/mol

### Ba2MgCu2Pr4O10
Space group P1 (No. 1), 19 atoms in the conventional cell
Cell: a = 6.129 Å, b = 6.383 Å, c = 9.244 Å, α = 73.14 °, β = 80.24 °, γ = 86.53 °
Ba ×1 at 0.0102 0.4671 0.4582; neighbours 6 O at 2.57–2.97 Å
Ba ×1 at 0.9903 0.0698 0.9193; neighbours 5 O at 2.59–3.42 Å
Pr ×1 at 0.5189 0.1509 0.5965; neighbours 6 O at 2.30–2.52 Å
Pr ×1 at 0.4714 0.3255 0.1809; neighbours 6 O at 2.34–2.48 Å
Pr ×1 at 0.5161 0.5641 0.7789; neighbours 6 O at 2.31–2.56 Å
Pr ×1 at 0.5086 0.7502 0.3674; neighbours 6 O at 2.29–2.57 Å
Mg ×1 at 0.4839 0.8406 0.0226; neighbours 4 O at 1.96–2.01 Å
Cu ×1 at 0.9825 0.5062 0.9918; neighbours 2 O at 1.83 Å
Cu ×1 at 0.0067 0.9516 0.4846; neighbours 2 O at 1.84 Å
O ×1 at 0.2527 0.3645 0.9841; neighbours 1 Cu at 1.84 Å, 2 Pr at 2.37 Å, 1 Ba at 2.80 Å
O ×1 at 0.2991 0.6607 0.2114; neighbours 1 Mg at 1.99 Å, 2 Pr at 2.29–2.40 Å, 1 Ba at 2.67 Å
O ×1 at 0.3733 0.9050 0.8272; neighbours 1 Mg at 1.96 Å, 2 Pr at 2.32–2.43 Å, 1 Ba at 2.62 Å
O ×1 at 0.2810 0.0779 0.4230; neighbours 1 Cu at 1.84 Å, 3 Pr at 2.48–2.57 Å, 1 Ba at 2.97 Å
O ×1 at 0.7520 0.2859 0.7180; neighbours 2 Pr at 2.30–2.36 Å, 2 Ba at 2.59–2.63 Å
O ×1 at 0.6589 0.4052 0.3593; neighbours 3 Pr at 2.34–2.38 Å, 1 Ba at 2.57 Å
O ×1 at 0.7308 0.8254 0.5398; neighbours 1 Cu at 1.84 Å, 3 Pr at 2.43–2.56 Å, 1 Ba at 2.97 Å
O ×1 at 0.6964 0.6033 0.9839; neighbours 1 Cu at 1.83 Å, 1 Mg at 2.01 Å, 2 Pr at 2.43 Å, 1 Ba at 3.42 Å
O ×1 at 0.6291 0.0076 0.1279; neighbours 1 Mg at 1.97 Å, 2 Pr at 2.34–2.37 Å, 1 Ba at 2.64 Å
O ×1 at 0.3382 0.4884 0.5992; neighbours 3 Pr at 2.31–2.42 Å, 1 Ba at 2.60 Å
Volume 341.0 Å³ per formula unit, formation energy -1258 kcal/mol

### Ba2MgCu3PrO7
Space group Cm (No. 8), 28 atoms in the conventional cell
Cell: a = 28.386 Å, b = 3.818 Å, c = 3.907 Å, β = 95.08 °
Ba ×2 at 0.0743 0.5000 0.5343; neighbours 8 O at 2.76–2.89 Å
Ba ×2 at 0.8164 0.5000 0.3755; neighbours 9 O at 2.71–2.93 Å
Pr ×2 at 0.9452 0.5000 0.4520; neighbours 8 O at 2.44–2.48 Å
Mg ×2 at 0.7332 0.0000 0.9252; neighbours 3 O at 1.89–2.01 Å
Cu ×2 at 0.0062 0.0000 0.9914; neighbours 5 O at 1.92–2.44 Å
Cu ×2 at 0.8834 0.0000 0.9124; neighbours 5 O at 1.93–2.42 Å
Cu ×2 at 0.1559 0.0000 0.0614; neighbours 2 O at 1.80–1.81 Å
O ×2 at 0.7195 0.5000 0.0452; neighbours 1 Cu at 1.81 Å, 2 Mg at 2.01 Å, 1 Ba at 2.93 Å
O ×2 at 0.9990 0.5000 0.9867; neighbours 2 Cu at 1.92 Å, 2 Pr at 2.48 Å, 2 Ba at 2.89 Å
O ×2 at 0.8925 0.5000 0.9187; neighbours 2 Cu at 1.93 Å, 2 Pr at 2.45 Å, 2 Ba at 2.89–2.92 Å
O ×2 at 0.9998 0.0000 0.4873; neighbours 2 Cu at 1.96 Å, 2 Pr at 2.46 Å, 2 Ba at 2.84 Å
O ×2 at 0.8913 0.0000 0.4171; neighbours 2 Cu at 1.97 Å, 2 Pr at 2.44 Å, 2 Ba at 2.85 Å
O ×2 at 0.0925 0.0000 0.0547; neighbours 2 Cu at 1.80–2.44 Å, 4 Ba at 2.76–2.80 Å
O ×2 at 0.7977 0.0000 0.8382; neighbours 1 Mg at 1.89 Å, 1 Cu at 2.42 Å, 4 Ba at 2.71–2.85 Å
Volume 210.9 Å³ per formula unit, formation energy -709 kcal/mol

* * *

Crystal structures of Ba2Cu3O6 (±1.7 kcal/mol)

a) Amm2, 191.7 Å³ per formula unit, relative energy 37.2 kcal/mol; a = 11.426 Å, b = 5.225 Å, c = 6.420 Å
   Ba: 7 O at 2.68–2.89 Å
   Cu: 2 to 4 O at 1.73–1.81 Å
   O: 1 to 2 Cu at 1.73–1.81 Å, 2 to 3 Ba at 2.68–2.89 Å
b) P-1, 170.3 Å³ per formula unit, relative energy 0.0 kcal/mol; a = 7.284 Å, b = 8.196 Å, c = 11.711 Å, α = 103.0 °, β = 90.1 °, γ = 90.2 °
   Ba: 8 O at 2.62–3.15 Å
   Cu: 4 O at 1.81–1.95 Å
   O: 2 Cu at 1.81–1.95 Å, 2 to 3 Ba at 2.62–3.15 Å
c) C2/m, 165.3 Å³ per formula unit, relative energy 18.4 kcal/mol; a = 8.189 Å, b = 11.232 Å, c = 8.270 Å, β = 119.6 °
   Ba: 8 to 10 O at 2.70–3.04 Å
   Cu: 4 O at 1.82–1.94 Å
   O: 2 Cu at 1.82–1.94 Å, 3 Ba at 2.70–3.04 Å

* * *

Relaxed crystal structures (±0.03 eV/atom)

### BaCuO2
Space group Pbam (No. 55), 16 atoms in the conventional cell
Cell: a = 5.978 Å, b = 11.754 Å, c = 3.634 Å
Ba ×4 at 0.7346 0.6442 0.5000; neighbours 8 O at 2.64–3.25 Å
Cu ×4 at 0.7290 0.8742 0.0000; neighbours 4 O at 1.89–2.28 Å
O ×4 at 0.7344 0.4155 0.5000; neighbours 2 Cu at 1.89 Å, 4 Ba at 2.69–3.25 Å
O ×4 at 0.0018 0.2632 0.0000; neighbours 2 Cu at 1.90–2.28 Å, 4 Ba at 2.64–2.69 Å
Volume 63.8 Å³ per formula unit, formation energy -1.786 eV/atom

---

### BaCuO6
Space group P1 (No. 1), 64 atoms in the conventional cell
Cell: a = 8.668 Å, b = 10.347 Å, c = 12.460 Å, α = 69.82 °, β = 70.40 °, γ = 84.35 °
Ba: neighbours 10 to 13 O at 2.46–3.63 Å
Cu: neighbours 4 to 5 O at 1.76–2.46 Å
O: neighbours 0 to 2 Cu at 1.76–2.46 Å, 0 to 3 Ba at 2.46–3.63 Å, 0 to 1 O at 1.20–1.50 Å
Volume 123.5 Å³ per formula unit, formation energy -0.811 eV/atom

---

### BaCuO2
Space group Cmcm (No. 63), 16 atoms in the conventional cell
Cell: a = 3.897 Å, b = 16.619 Å, c = 4.000 Å
Ba ×4 at 0.5000 0.8345 0.2500; neighbours 7 O at 2.65–2.80 Å
Cu ×4 at 0.5000 0.5604 0.2500; neighbours 4 O at 1.88–2.00 Å
O ×4 at 0.0000 0.8250 0.7500; neighbours 1 Cu at 1.90 Å, 5 Ba at 2.65–2.80 Å
O ×4 at 0.0000 0.9471 0.2500; neighbours 3 Cu at 1.88–2.00 Å, 2 Ba at 2.70 Å
Volume 64.8 Å³ per formula unit, formation energy -1.923 eV/atom

---

### Ba2CuO3
Space group Immm (No. 71), 12 atoms in the conventional cell
Cell: a = 3.762 Å, b = 4.086 Å, c = 13.085 Å
Ba ×4 at 0.0000 0.0000 0.1461; neighbours 7 O at 2.68–2.78 Å
Cu ×2 at 0.5000 0.5000 0.0000; neighbours 4 O at 1.93–2.04 Å
O ×2 at 0.5000 0.0000 0.0000; neighbours 2 Cu at 2.04 Å, 4 Ba at 2.68 Å
O ×4 at 0.0000 0.0000 0.3525; neighbours 1 Cu at 1.93 Å, 5 Ba at 2.70–2.78 Å
Volume 100.6 Å³ per formula unit, formation energy -2.260 eV/atom